# Crystal structure (computed, from a machine-learned potential, ±0.05 eV/atom)

CsCaH2N9O
Space group P-1 (No. 2), 28 atoms in the conventional cell
Cell: a = 6.807 Å, b = 7.519 Å, c = 8.682 Å, α = 70.93 °, β = 81.79 °, γ = 80.12 °
Cs ×2 at 0.7597 0.8228 0.9002
Ca ×2 at 0.3100 0.1870 0.6014
H ×2 at 0.9720 0.4581 0.6946
H ×2 at 0.1550 0.4895 0.7664
N ×2 at 0.5268 0.2954 0.7602
N ×2 at 0.6072 0.4316 0.7127
N ×2 at 0.6903 0.5678 0.6663
N ×2 at 0.6677 0.0823 0.5155
N ×2 at 0.8149 0.1347 0.5339
N ×2 at 0.9590 0.1832 0.5553
N ×2 at 0.2825 0.9313 0.8568
N ×2 at 0.2561 0.7731 0.8775
N ×2 at 0.2274 0.6173 0.9004
O ×2 at 0.1064 0.4019 0.7240
Volume 205.9 Å³ per formula unit, formation energy -0.261 eV/atom